## Crystal structures (calculated, from a machine-learned potential, ±0.03 eV per atom)

SrCaTbFeO6
Space group F-43m (No. 216), 40 atoms in the conventional cell
Cell: a = 7.923 Å
Sr ×4 at 0.7500 0.2500 0.2500
Ca ×4 at 0.7500 0.7500 0.2500
Tb ×4 at 0.0000 0.0000 0.5000
Fe ×4 at 0.0000 0.0000 0.0000
O ×24 at 0.7352 0.0000 0.5000
Volume 124.4 Å³ per formula unit, formation energy -26.69 eV per formula unit

SrCaFeZrO6
Space group F-43m (No. 216), 40 atoms in the conventional cell
Cell: a = 7.811 Å
Sr ×4 at 0.0000 0.0000 0.0000
Ca ×4 at 0.0000 0.0000 0.5000
Zr ×4 at 0.2500 0.7500 0.7500
Fe ×4 at 0.7500 0.2500 0.2500
O ×24 at 0.4887 0.2500 0.7500
Volume 119.1 Å³ per formula unit, formation energy -28.53 eV per formula unit

Ca3Fe4Ta6O24
Space group P1 (No. 1), 37 atoms in the conventional cell
Cell: a = 6.567 Å, b = 8.162 Å, c = 10.593 Å, α = 69.43 °, β = 82.96 °, γ = 69.38 °
Ca ×1 at 0.7075 0.9738 0.5537
Ca ×1 at 0.0379 0.5440 0.8306
Ca ×1 at 0.9534 0.4625 0.1863
Ta ×1 at 0.5158 0.6181 0.7402
Ta ×1 at 0.4777 0.3798 0.2541
Ta ×1 at 0.9059 0.2115 0.6800
Ta ×1 at 0.6691 0.9279 0.8916
Ta ×1 at 0.0806 0.7882 0.3140
Ta ×1 at 0.3234 0.0749 0.1097
Fe ×1 at 0.3891 0.3618 0.5858
Fe ×1 at 0.5911 0.6521 0.4081
Fe ×1 at 0.8348 0.1974 0.0042
Fe ×1 at 0.1601 0.8040 0.9941
O ×1 at 0.0034 0.0229 0.6155
O ×1 at 0.9268 0.9701 0.3783
O ×1 at 0.6885 0.7725 0.7825
O ×1 at 0.3111 0.2379 0.2041
O ×1 at 0.5546 0.7560 0.5590
O ×1 at 0.4606 0.2457 0.4388
O ×1 at 0.6920 0.4067 0.5531
O ×1 at 0.2869 0.6028 0.4488
O ×1 at 0.9051 0.7165 0.9941
O ×1 at 0.0886 0.2786 0.0013
O ×1 at 0.6320 0.5156 0.2830
O ×1 at 0.3430 0.4952 0.7142
O ×1 at 0.1326 0.3038 0.6575
O ×1 at 0.0562 0.9632 0.1196
O ×1 at 0.9318 0.0380 0.8760
O ×1 at 0.3780 0.8670 0.2695
O ×1 at 0.6005 0.1325 0.7264
O ×1 at 0.7008 0.3126 0.1332
O ×1 at 0.3018 0.6916 0.8646
O ×1 at 0.7585 0.4028 0.8205
O ×1 at 0.2339 0.5994 0.1759
O ×1 at 0.4011 0.9103 0.9770
O ×1 at 0.5953 0.0881 0.0220
O ×1 at 0.8707 0.6743 0.3327
Volume 497.6 Å³ per formula unit, formation energy -101.29 eV per formula unit

Ca2FeTa2O8
Space group C2/c (No. 15), 52 atoms in the conventional cell
Cell: a = 18.630 Å, b = 6.368 Å, c = 5.383 Å, β = 91.89 °
Ca ×8 at 0.2920 0.8273 0.2557
Ta ×8 at 0.1121 0.8543 0.2496
Fe ×4 at 0.5000 0.1383 0.7500
O ×8 at 0.0700 0.8786 0.5828
O ×8 at 0.0572 0.6519 0.0779
O ×8 at 0.1826 0.9417 0.9910
O ×8 at 0.1851 0.3449 0.8375
Volume 159.6 Å³ per formula unit, formation energy -38.27 eV per formula unit